Crystal structures (computed, ±0.05 eV/atom)

### Mo3H24C8N2S13
Space group P31m (No. 157), 50 atoms in the conventional cell
Cell: a = 11.108 Å, c = 5.750 Å
Mo ×3 at 0.0000 0.1416 0.0089; neighbours 7 S at 2.36–2.49 Å, 2 Mo at 2.72 Å
H ×6 at 0.4504 0.2489 0.4845; neighbours 1 C at 1.09 Å
H ×6 at 0.5521 0.4356 0.4913; neighbours 1 C at 1.09 Å
H ×6 at 0.2058 0.6631 0.7420; neighbours 1 C at 1.09 Å
H ×6 at 0.3276 0.7569 0.1490; neighbours 1 C at 1.09 Å
C ×6 at 0.5430 0.3389 0.5530; neighbours 3 H at 1.09 Å, 1 N at 1.49 Å
C ×2 at 0.3333 0.6667 0.2080; neighbours 3 H at 1.09 Å, 1 N at 1.49 Å
S ×3 at 0.0000 0.8269 0.7222; neighbours 1 S at 2.04 Å, 2 Mo at 2.42 Å
S ×3 at 0.0000 0.7420 0.0363; neighbours 1 S at 2.04 Å, 2 Mo at 2.49 Å
S ×3 at 0.0000 0.3591 0.9235; neighbours 1 S at 2.07 Å, 1 Mo at 2.47 Å
S ×3 at 0.0000 0.3101 0.2714; neighbours 1 S at 2.07 Å, 1 Mo at 2.41 Å
S ×1 at 0.0000 0.0000 0.3150; neighbours 3 Mo at 2.36 Å
N ×2 at 0.3333 0.6667 0.4675; neighbours 4 C at 1.49 Å
Volume 614.4 Å³ per formula unit, formation energy -0.259 eV/atom

### MoH12C2N2S4
Space group Pnma (No. 62), 84 atoms in the conventional cell
Cell: a = 9.404 Å, b = 6.938 Å, c = 15.613 Å
Mo ×4 at 0.2559 0.2500 0.9480; neighbours 4 S at 2.18–2.20 Å
H ×4 at 0.0401 0.2500 0.0927; neighbours 1 N at 1.03 Å
H ×8 at 0.8859 0.1303 0.0984; neighbours 1 N at 1.03 Å
H ×4 at 0.7770 0.2500 0.9291; neighbours 1 N at 1.02 Å
H ×8 at 0.6243 0.3697 0.9338; neighbours 1 N at 1.03 Å
H ×4 at 0.8403 0.2500 0.2393; neighbours 1 C at 1.09 Å
H ×8 at 0.0042 0.3782 0.2348; neighbours 1 C at 1.09 Å
H ×4 at 0.5563 0.2500 0.7947; neighbours 1 C at 1.09 Å
H ×8 at 0.7208 0.1217 0.7906; neighbours 1 C at 1.09 Å
C ×4 at 0.9477 0.2500 0.2138; neighbours 3 H at 1.09 Å, 1 N at 1.48 Å
C ×4 at 0.6672 0.2500 0.8140; neighbours 3 H at 1.09 Å, 1 N at 1.48 Å
S ×4 at 0.0302 0.2500 0.9106; neighbours 1 Mo at 2.20 Å
S ×4 at 0.2769 0.2500 0.0879; neighbours 1 Mo at 2.19 Å
S ×8 at 0.3613 0.5044 0.8970; neighbours 1 Mo at 2.18 Å
N ×4 at 0.9396 0.2500 0.1193; neighbours 3 H at 1.03 Å, 1 C at 1.48 Å
N ×4 at 0.6733 0.2500 0.9089; neighbours 3 H at 1.02 Å, 1 C at 1.48 Å
Volume 254.7 Å³ per formula unit, formation energy -0.295 eV/atom